Relaxed crystal structures (calculated, ±0.7 kcal/mol per atom)

### Mn6O11F
Space group Amm2 (No. 38), 36 atoms in the conventional cell
Cell: a = 2.893 Å, b = 18.584 Å, c = 6.284 Å
Mn ×4 at 0.0000 0.3331 0.3328; neighbours 6 O at 1.88–1.93 Å
Mn ×4 at 0.5000 0.1668 0.3324; neighbours 6 O at 1.89 Å
Mn ×2 at 0.0000 0.0000 0.3224; neighbours 5 O at 1.80–1.88 Å, 1 F at 1.94 Å
Mn ×2 at 0.5000 0.5000 0.3495; neighbours 4 O at 1.86–1.89 Å, 2 F at 1.99 Å
O ×4 at 0.5000 0.2688 0.3323; neighbours 3 Mn at 1.88–1.89 Å
O ×4 at 0.0000 0.3332 0.0265; neighbours 3 Mn at 1.89–1.93 Å
O ×4 at 0.0000 0.1660 0.1381; neighbours 3 Mn at 1.89–1.92 Å
O ×4 at 0.5000 0.0644 0.3372; neighbours 3 Mn at 1.88–1.90 Å
O ×4 at 0.5000 0.1013 0.8305; neighbours 3 Mn at 1.89 Å
O ×2 at 0.0000 0.0000 0.0366; neighbours 3 Mn at 1.80–1.86 Å
F ×2 at 0.0000 0.0000 0.6319; neighbours 3 Mn at 1.94–1.99 Å
Volume 169.0 Å³ per formula unit, formation energy −786 kcal/mol

### Mn4O7F
Space group Pc (No. 7), 24 atoms in the conventional cell
Cell: a = 4.830 Å, b = 5.372 Å, c = 9.908 Å, β = 118.43 °
Mn ×2 at 0.2569 0.6607 0.0047; neighbours 5 O at 1.90–1.96 Å, 1 F at 2.12 Å
Mn ×2 at 0.7360 0.3598 0.0045; neighbours 5 O at 1.81–1.95 Å, 1 F at 1.97 Å
Mn ×2 at 0.0006 0.8751 0.2419; neighbours 5 O at 1.82–1.92 Å, 1 F at 1.97 Å, 1 Mn at 2.81 Å
Mn ×2 at 0.5113 0.1459 0.2551; neighbours 6 O at 1.85–1.93 Å, 1 Mn at 2.81 Å
O ×2 at 0.0269 0.6171 0.1141; neighbours 3 Mn at 1.90–1.92 Å
O ×2 at 0.5368 0.3906 0.1187; neighbours 3 Mn at 1.81–1.94 Å
O ×2 at 0.5707 0.9048 0.1376; neighbours 3 Mn at 1.83–1.96 Å
O ×2 at 0.0604 0.1205 0.1317; neighbours 3 Mn at 1.82–1.95 Å
O ×2 at 0.4451 0.8888 0.3666; neighbours 3 Mn at 1.89–1.95 Å
O ×2 at 0.9460 0.1174 0.3646; neighbours 3 Mn at 1.85–1.90 Å
O ×2 at 0.4615 0.3915 0.3835; neighbours 3 Mn at 1.86–1.93 Å
F ×2 at 0.9478 0.6321 0.3771; neighbours 3 Mn at 1.97–2.12 Å
Volume 113.0 Å³ per formula unit, formation energy −532 kcal/mol

### Mn3O4F2
Space group P-1 (No. 2), 18 atoms in the conventional cell
Cell: a = 4.534 Å, b = 4.541 Å, c = 8.895 Å, α = 89.57 °, β = 88.89 °, γ = 88.51 °
Mn ×1 at 0.5000 0.5000 0.5000; neighbours 4 O at 1.89–2.02 Å, 2 F at 2.07 Å
Mn ×2 at 0.4771 0.4749 0.8407; neighbours 4 O at 1.85–1.98 Å, 2 F at 2.06 Å
Mn ×2 at 0.0214 0.9667 0.3408; neighbours 4 O at 1.82–1.95 Å, 2 F at 1.93–1.95 Å
Mn ×1 at 0.0000 0.0000 0.0000; neighbours 4 O at 1.92 Å, 2 F at 2.17 Å
O ×2 at 0.2961 0.6878 0.9954; neighbours 3 Mn at 1.85–1.93 Å
O ×2 at 0.3207 0.6880 0.3342; neighbours 3 Mn at 1.83–1.93 Å
O ×2 at 0.8104 0.8099 0.4970; neighbours 3 Mn at 1.82–2.02 Å
O ×2 at 0.8391 0.8160 0.1771; neighbours 3 Mn at 1.83–1.98 Å
F ×2 at 0.2686 0.7084 0.6728; neighbours 3 Mn at 1.95–2.07 Å
F ×2 at 0.7699 0.8145 0.8128; neighbours 3 Mn at 1.93–2.17 Å
Volume 91.5 Å³ per formula unit, formation energy −444 kcal/mol

### Mn2OF2
Space group P1 (No. 1), 40 atoms in the conventional cell
Cell: a = 8.377 Å, b = 8.782 Å, c = 8.797 Å, α = 104.08 °, β = 102.91 °, γ = 118.03 °
Mn ×1 at 0.2115 0.2124 0.5356; neighbours 6 F at 2.03–2.56 Å
Mn ×1 at 0.0033 0.8987 0.8809; neighbours 2 O at 2.07–2.15 Å, 4 F at 2.10–2.24 Å
Mn ×1 at 0.4515 0.9114 0.4908; neighbours 3 O at 2.01–2.13 Å, 2 F at 2.18–2.26 Å
Mn ×1 at 0.5371 0.5424 0.0428; neighbours 3 O at 2.03–2.20 Å, 2 F at 2.27 Å
Mn ×1 at 0.9077 0.1925 0.7314; neighbours 5 F at 2.05–2.18 Å, 1 O at 2.31 Å
Mn ×1 at 0.5055 0.2810 0.2500; neighbours 1 O at 2.06 Å, 5 F at 2.07–2.26 Å
Mn ×1 at 0.6928 0.4937 0.6896; neighbours 5 F at 2.00–2.44 Å, 1 O at 2.03 Å
Mn ×1 at 0.7728 0.9576 0.1969; neighbours 2 O at 2.01–2.14 Å, 4 F at 2.12–2.52 Å
Mn ×1 at 0.7760 0.2245 0.0195; neighbours 5 F at 2.04–2.22 Å, 1 O at 2.08 Å
Mn ×1 at 0.3198 0.8039 0.0287; neighbours 3 O at 2.01–2.07 Å, 2 F at 2.38–2.40 Å
Mn ×1 at 0.3557 0.0528 0.7793; neighbours 2 O at 2.03–2.15 Å, 4 F at 2.12–2.46 Å
Mn ×1 at 0.2340 0.5078 0.2689; neighbours 3 O at 2.02–2.19 Å, 3 F at 2.19–2.55 Å
Mn ×1 at 0.0759 0.5655 0.5924; neighbours 2 O at 2.04–2.10 Å, 3 F at 2.14–2.25 Å
Mn ×1 at 0.5417 0.7813 0.7631; neighbours 4 O at 2.05–2.25 Å, 1 F at 2.45 Å
Mn ×1 at 0.0311 0.7391 0.2206; neighbours 2 O at 1.98–2.02 Å, 3 F at 2.14–2.43 Å
Mn ×1 at 0.7212 0.7146 0.4392; neighbours 3 O at 2.05–2.10 Å, 2 F at 2.18–2.26 Å
O ×1 at 0.2884 0.7659 0.2387; neighbours 4 Mn at 2.01–2.19 Å
O ×1 at 0.7317 0.7361 0.6787; neighbours 4 Mn at 2.03–2.07 Å
O ×1 at 0.3144 0.6622 0.5291; neighbours 4 Mn at 2.04–2.12 Å
O ×1 at 0.6101 0.0601 0.7596; neighbours 5 Mn at 2.08–2.31 Å
O ×1 at 0.8202 0.7697 0.2535; neighbours 4 Mn at 1.98–2.20 Å
O ×1 at 0.1844 0.8112 0.8053; neighbours 4 Mn at 2.03–2.15 Å
O ×1 at 0.4560 0.4873 0.2388; neighbours 4 Mn at 2.02–2.10 Å
O ×1 at 0.5114 0.7387 0.9774; neighbours 4 Mn at 2.03–2.14 Å
F ×1 at 0.7336 0.9844 0.4758; neighbours 4 Mn at 2.13–2.52 Å
F ×1 at 0.8623 0.0236 0.9965; neighbours 4 Mn at 2.16–2.45 Å
F ×1 at 0.0448 0.3636 0.9867; neighbours 3 Mn at 2.05–2.26 Å
F ×1 at 0.7971 0.5116 0.4529; neighbours 4 Mn at 2.14–2.44 Å
F ×1 at 0.5503 0.2861 0.0191; neighbours 4 Mn at 2.13–2.27 Å
F ×1 at 0.4633 0.3629 0.7722; neighbours 4 Mn at 2.12–2.46 Å
F ×1 at 0.9488 0.4711 0.2324; neighbours 3 Mn at 2.04–2.19 Å
F ×1 at 0.1375 0.3751 0.6668; neighbours 3 Mn at 2.03–2.16 Å
F ×1 at 0.8809 0.6534 0.9541; neighbours 3 Mn at 2.14–2.24 Å
F ×1 at 0.1035 0.0934 0.7566; neighbours 4 Mn at 2.18–2.56 Å
F ×1 at 0.6245 0.1027 0.1773; neighbours 4 Mn at 2.17–2.38 Å
F ×1 at 0.2328 0.0239 0.1203; neighbours 3 Mn at 2.09–2.40 Å
F ×1 at 0.4492 0.2726 0.4660; neighbours 3 Mn at 2.07–2.10 Å
F ×1 at 0.0500 0.2181 0.3301; neighbours 3 Mn at 2.03–2.55 Å
F ×1 at 0.8452 0.3753 0.6693; neighbours 3 Mn at 2.00–2.25 Å
F ×1 at 0.2223 0.9721 0.5134; neighbours 4 Mn at 2.12–2.43 Å
Volume 63.6 Å³ per formula unit, formation energy −287 kcal/mol

### Mn3O2F4
Space group P4_2/mnm (No. 136), 18 atoms in the conventional cell
Cell: a = 4.793 Å, c = 9.166 Å
Mn ×2 at 0.5000 0.5000 0.0000; neighbours 4 F at 2.13 Å, 2 O at 2.15 Å
Mn ×4 at 0.0000 0.0000 0.1505; neighbours 2 O at 1.85 Å, 4 F at 1.96–2.15 Å, 1 Mn at 2.76 Å
O ×4 at 0.1826 0.8174 0.0000; neighbours 3 Mn at 1.85–2.15 Å
F ×8 at 0.1868 0.8132 0.3132; neighbours 3 Mn at 1.96–2.15 Å
Volume 105.3 Å³ per formula unit, formation energy −529 kcal/mol

### Mn3O4F2
Space group C2/m (No. 12), 36 atoms in the conventional cell
Cell: a = 19.052 Å, b = 6.423 Å, c = 2.993 Å, β = 92.16 °
Mn ×4 at 0.1601 0.0000 0.0029; neighbours 4 O at 1.83–2.01 Å, 2 F at 1.96–2.17 Å
Mn ×2 at 0.0000 0.0000 0.5000; neighbours 2 O at 1.85 Å, 4 F at 1.94 Å
Mn ×4 at 0.1598 0.5000 0.5146; neighbours 5 O at 1.83–1.95 Å, 1 F at 2.01 Å
Mn ×2 at 0.0000 0.5000 0.0000; neighbours 4 O at 1.90–1.95 Å, 2 F at 1.98 Å
O ×4 at 0.0973 0.0000 0.5255; neighbours 3 Mn at 1.83–2.01 Å
O ×8 at 0.1648 0.6904 0.0082; neighbours 3 Mn at 1.92–1.99 Å
O ×4 at 0.0639 0.5000 0.5046; neighbours 3 Mn at 1.83–1.95 Å
F ×4 at 0.5000 0.3076 0.0000; neighbours 3 Mn at 1.94–1.98 Å
F ×4 at 0.2652 0.5000 0.5281; neighbours 3 Mn at 1.96–2.17 Å
Volume 91.5 Å³ per formula unit, formation energy −438 kcal/mol